Mixtures of solids and their lowest-energy products at 0 K (computed, machine-learned potential)

3 GeS + 2 Gd ⟶ 3 Ge + Gd2S3   -234 ± 6 kcal/mol
KBr + Ce: no products of lower energy found
OsCl4 + 2 Fe ⟶ Os + 2 FeCl2   -108 ± 3 kcal/mol
Lu2O3 + Co: no products of lower energy found
PrN + Zn: no products of lower energy found
Hg2F2 + NdF3: no products of lower energy found